Reaction energies between solids at 0 K (computed)

GeSe2 + 2 FeSe ⟶ Fe2GeSe4   -24 ± 20 kJ/mol
CdBr2 + TlBr ⟶ TlCdBr3   -14 ± 4 kJ/mol